# Crystal structure (computed, machine-learned potential, ±0.03 eV per atom)

Na3Sc2Al2P3S3O24
Space group P1 (No. 1), 111 atoms in the conventional cell
Cell: a = 8.469 Å, b = 8.483 Å, c = 21.834 Å, α = 90.02 °, β = 90.15 °, γ = 119.83 °
Na: neighbours 6 to 8 O at 2.27–2.90 Å
Sc: neighbours 6 O at 1.94–2.20 Å
Al: neighbours 6 O at 1.75–2.20 Å
P: neighbours 4 O at 1.50–1.55 Å
S: neighbours 4 O at 1.45–1.48 Å
O: neighbours 0 to 1 P at 1.50–1.55 Å, 0 to 1 Al at 1.75–2.20 Å, 0 to 2 Na at 2.27–2.90 Å, 0 to 1 S at 1.45–1.48 Å, 0 to 1 Sc at 1.94–2.20 Å
Volume 453.6 Å³ per formula unit, formation energy -97.10 eV per formula unit